Relaxed crystal structure (calculated, from a machine-learned potential, ±0.7 kcal/mol per atom)

### Pr3AsBr3
Space group I4_132 (No. 214), 56 atoms in the conventional cell
Cell: a = 11.781 Å
Pr ×24 at 0.6250 0.6166 0.8666; neighbours 2 As at 2.85 Å, 4 Br at 3.05 Å
As ×8 at 0.6250 0.6250 0.6250; neighbours 6 Pr at 2.85 Å
Br ×24 at 0.1250 0.6160 0.6340; neighbours 4 Pr at 3.05 Å
Volume 204.4 Å³ per formula unit, formation energy -294 kcal/mol